Mixtures of solids and their lowest-energy products at 0 K (calculated, machine-learned potential)

Y2Se3 + 2 Tb → Y + 2 TbSe + YSe   -1.31 ± 0.3 eV
ZnTe + MgTe: no products of lower energy found
Er2S3 + SnS2: no products of lower energy found
YI3 + TiI4: no products of lower energy found